# Crystal structures (calculated, machine-learned potential, ±5 kJ/mol per atom)

Pt3H
Space group R3m (No. 160), 12 atoms in the conventional cell
Cell: a = 5.405 Å, c = 6.514 Å
H ×3 at 0.0000 0.0000 0.8469; neighbours 3 Pt at 1.80 Å
Pt ×9 at 0.1630 0.8370 0.3844; neighbours 1 H at 1.80 Å
Volume 54.9 Å³ per formula unit, formation energy 115 kJ/mol
Same arrangement of atoms: Pd3N

---

Rb2BiAuI6
Space group Fm-3m (No. 225), 40 atoms in the conventional cell
Cell: a = 11.845 Å
Rb ×8 at 0.7500 0.2500 0.2500; neighbours 12 I at 4.19 Å
Bi ×4 at 0.5000 0.5000 0.0000; neighbours 6 I at 3.04 Å
Au ×4 at 0.0000 0.0000 0.5000; neighbours 6 I at 2.88 Å
I ×24 at 0.7568 0.0000 0.5000; neighbours 1 Au at 2.88 Å, 1 Bi at 3.04 Å, 4 Rb at 4.19 Å
Volume 415.5 Å³ per formula unit, formation energy -747 kJ/mol
Same arrangement of atoms: Eu2DySbO6, Sr2NiWO6, Cs2KInBr6, Sr2ScBiO6

---

US2O8
Space group Pbca (No. 61), 88 atoms in the conventional cell
Cell: a = 8.925 Å, b = 13.454 Å, c = 9.407 Å
U ×8 at 0.2802 0.8965 0.0352; neighbours 8 O at 2.31–2.40 Å
S ×8 at 0.4962 0.9412 0.7232; neighbours 4 O at 1.46 Å
S ×8 at 0.3174 0.1556 0.8955; neighbours 4 O at 1.46 Å
O ×8 at 0.3911 0.8797 0.8042; neighbours 1 S at 1.46 Å, 1 U at 2.40 Å
O ×8 at 0.4187 0.0198 0.6448; neighbours 1 S at 1.46 Å, 1 U at 2.34 Å
O ×8 at 0.5793 0.8787 0.6226; neighbours 1 S at 1.47 Å, 1 U at 2.34 Å
O ×8 at 0.6019 0.9869 0.8241; neighbours 1 S at 1.47 Å, 1 U at 2.31 Å
O ×8 at 0.2676 0.0539 0.9247; neighbours 1 S at 1.47 Å, 1 U at 2.36 Å
O ×8 at 0.2431 0.2250 0.9927; neighbours 1 S at 1.46 Å, 1 U at 2.35 Å
O ×8 at 0.2764 0.1818 0.7487; neighbours 1 S at 1.47 Å, 1 U at 2.32 Å
O ×8 at 0.4805 0.1629 0.9142; neighbours 1 S at 1.47 Å, 1 U at 2.33 Å
Volume 141.2 Å³ per formula unit, formation energy -2320 kJ/mol

---

Li2AuHg
Space group Fm-3m (No. 225), 16 atoms in the conventional cell
Cell: a = 6.283 Å
Li ×8 at 0.2500 0.2500 0.7500; neighbours 4 Au at 2.72 Å, 4 Hg at 2.72 Å, 6 Li at 3.14 Å
Hg ×4 at 0.5000 0.5000 0.5000; neighbours 8 Li at 2.72 Å, 6 Au at 3.14 Å
Au ×4 at 0.5000 0.0000 0.5000; neighbours 8 Li at 2.72 Å, 6 Hg at 3.14 Å
Volume 62.0 Å³ per formula unit, formation energy -161 kJ/mol
Same arrangement of atoms: TiMnRh2, Ta2NbRu, Pd2CuZn, ScPd2Si

---

NaHO
Space group R3m (No. 160), 9 atoms in the conventional cell
Cell: a = 3.703 Å, c = 7.475 Å
Na ×3 at 0.6667 0.3333 0.3486; neighbours 6 O at 2.37–2.60 Å
H ×3 at 0.6667 0.3333 0.9464; neighbours 1 O at 0.96 Å
O ×3 at 0.6667 0.3333 0.8182; neighbours 1 H at 0.96 Å, 6 Na at 2.37–2.60 Å
Volume 29.6 Å³ per formula unit, formation energy -426 kJ/mol
Same arrangement of atoms: NaHS, KHS

---

MgTmAg2
Space group Fm-3m (No. 225), 16 atoms in the conventional cell
Cell: a = 6.876 Å
Tm ×4 at 0.5000 0.5000 0.0000; neighbours 8 Ag at 2.98 Å, 6 Mg at 3.44 Å
Mg ×4 at 0.0000 0.5000 0.0000; neighbours 8 Ag at 2.98 Å, 6 Tm at 3.44 Å
Ag ×8 at 0.2500 0.2500 0.7500; neighbours 4 Mg at 2.98 Å, 4 Tm at 2.98 Å, 6 Ag at 3.44 Å
Volume 81.3 Å³ per formula unit, formation energy -102 kJ/mol
Same arrangement of atoms: Er2TcCu, CrCo2Al, GdLuAg2, TiNi2Ga

---

BaMg14Y
Space group P-6m2 (No. 187), 16 atoms in the conventional cell
Cell: a = 6.741 Å, c = 10.442 Å
Ba ×1 at 0.6667 0.3333 0.5000; neighbours 12 Mg at 3.37 Å
Y ×1 at 0.6667 0.3333 0.0000; neighbours 12 Mg at 3.23–3.37 Å
Mg ×3 at 0.6702 0.8351 0.0000; neighbours 10 Mg at 3.15–3.41 Å, 2 Y at 3.37 Å
Mg ×3 at 0.6849 0.8425 0.5000; neighbours 8 Mg at 3.19–3.28 Å, 2 Ba at 3.37 Å
Mg ×6 at 0.8406 0.1594 0.2406; neighbours 10 Mg at 3.15–3.52 Å, 1 Y at 3.23 Å, 1 Ba at 3.39 Å
Mg ×2 at 0.3333 0.6667 0.2551; neighbours 12 Mg at 3.28–3.37 Å
Volume 410.9 Å³ per formula unit, formation energy 72 kJ/mol

---

Pb5W3O9F10
Space group P1 (No. 1), 54 atoms in the conventional cell
Cell: a = 7.457 Å, b = 10.801 Å, c = 11.116 Å, α = 83.75 °, β = 70.85 °, γ = 71.54 °
Pb ×1 at 0.8141 0.6127 0.8307; neighbours 5 F at 2.28–2.97 Å, 3 O at 2.46–2.79 Å
Pb ×1 at 0.2362 0.3245 0.1348; neighbours 3 O at 2.32–2.64 Å, 5 F at 2.50–2.91 Å
Pb ×1 at 0.4427 0.8199 0.3487; neighbours 5 F at 2.27–2.79 Å, 1 O at 2.45 Å
Pb ×1 at 0.5618 0.1354 0.6771; neighbours 3 O at 2.38–2.85 Å, 4 F at 2.42–2.91 Å
Pb ×1 at 0.8138 0.4941 0.5013; neighbours 3 O at 2.34–2.82 Å, 2 F at 2.40–2.53 Å
Pb ×1 at 0.3424 0.4855 0.4719; neighbours 3 F at 2.34–2.95 Å, 3 O at 2.40–2.49 Å
Pb ×1 at 0.9886 0.2528 0.8502; neighbours 4 O at 2.34–2.72 Å, 3 F at 2.46–2.72 Å
Pb ×1 at 0.0700 0.7182 0.1695; neighbours 5 F at 2.31–2.82 Å, 4 O at 2.35–2.97 Å
Pb ×1 at 0.2326 0.8444 0.7216; neighbours 4 F at 2.30–2.76 Å, 3 O at 2.45–2.78 Å
Pb ×1 at 0.7848 0.1620 0.2799; neighbours 5 F at 2.27–2.94 Å, 3 O at 2.47–2.82 Å
W ×1 at 0.6385 0.5420 0.1630; neighbours 3 O at 1.74–1.83 Å, 3 F at 2.02–2.09 Å
W ×1 at 0.3288 0.4668 0.8250; neighbours 3 O at 1.74–1.83 Å, 3 F at 1.97–2.15 Å
W ×1 at 0.1935 0.1794 0.4572; neighbours 3 O at 1.76–1.81 Å, 3 F at 1.99–2.14 Å
W ×1 at 0.8401 0.8306 0.5427; neighbours 3 O at 1.74–1.81 Å, 3 F at 2.03–2.08 Å
W ×1 at 0.7398 0.9968 0.0068; neighbours 2 O at 1.78–1.88 Å, 4 F at 1.94–1.98 Å
W ×1 at 0.2506 0.9847 0.0155; neighbours 6 O at 1.77–2.14 Å
O ×1 at 0.1554 0.1790 0.0380; neighbours 1 W at 2.01 Å, 2 Pb at 2.32–2.69 Å
O ×1 at 0.2889 0.8389 0.9390; neighbours 1 W at 1.77 Å, 2 Pb at 2.58–2.97 Å
O ×1 at 0.3045 0.0895 0.8518; neighbours 1 W at 2.03 Å, 2 Pb at 2.38–2.46 Å
O ×1 at 0.1280 0.9532 0.1761; neighbours 1 W at 1.77 Å, 2 Pb at 2.72–2.82 Å
O ×1 at 0.4119 0.6486 0.1475; neighbours 1 W at 1.77 Å, 1 Pb at 2.35 Å
O ×1 at 0.0910 0.4323 0.8672; neighbours 1 W at 1.83 Å, 2 Pb at 2.34–2.46 Å
O ×1 at 0.1077 0.1782 0.3263; neighbours 1 W at 1.77 Å, 2 Pb at 2.61–2.68 Å
O ×1 at 0.5870 0.9075 0.6310; neighbours 1 W at 1.78 Å, 2 Pb at 2.50–2.78 Å
O ×1 at 0.8029 0.6296 0.0817; neighbours 1 W at 1.74 Å, 2 Pb at 2.79–2.92 Å
O ×1 at 0.4601 0.3330 0.8958; neighbours 1 W at 1.74 Å, 1 Pb at 2.64 Å
O ×1 at 0.4524 0.1349 0.3843; neighbours 1 W at 1.76 Å, 1 Pb at 2.47 Å
O ×1 at 0.9556 0.8711 0.6392; neighbours 1 W at 1.74 Å, 1 Pb at 2.45 Å
O ×1 at 0.5969 0.5837 0.3269; neighbours 1 W at 1.83 Å, 3 Pb at 2.45–2.82 Å
O ×1 at 0.4326 0.4134 0.6643; neighbours 1 W at 1.78 Å, 2 Pb at 2.42–2.85 Å
O ×1 at 0.1382 0.3541 0.4692; neighbours 1 W at 1.81 Å, 2 Pb at 2.35–2.40 Å
O ×1 at 0.8725 0.6606 0.5873; neighbours 1 W at 1.81 Å, 2 Pb at 2.34–2.62 Å
O ×1 at 0.5061 0.9538 0.0267; neighbours 2 W at 1.87 Å
O ×1 at 0.9616 0.0347 0.9935; neighbours 2 W at 1.78–2.14 Å, 1 Pb at 2.72 Å
F ×1 at 0.6971 0.4440 0.0035; neighbours 1 W at 2.02 Å, 2 Pb at 2.63–2.72 Å
F ×1 at 0.2204 0.5589 0.9966; neighbours 1 W at 2.04 Å, 2 Pb at 2.45–2.80 Å
F ×1 at 0.2322 0.9896 0.5092; neighbours 1 W at 2.02 Å, 2 Pb at 2.46–2.69 Å
F ×1 at 0.8330 0.0010 0.4438; neighbours 1 W at 2.03 Å, 2 Pb at 2.41–2.91 Å
F ×1 at 0.4956 0.4001 0.2402; neighbours 1 W at 2.09 Å, 3 Pb at 2.59–2.91 Å
F ×1 at 0.1490 0.6427 0.7605; neighbours 1 W at 2.15 Å, 2 Pb at 2.41–2.47 Å
F ×1 at 0.9318 0.1889 0.5874; neighbours 1 W at 1.99 Å, 1 Pb at 2.83 Å
F ×1 at 0.7505 0.7931 0.3953; neighbours 1 W at 2.08 Å, 2 Pb at 2.44–2.82 Å
F ×1 at 0.8665 0.3821 0.1836; neighbours 1 W at 2.06 Å, 2 Pb at 2.51–2.66 Å
F ×1 at 0.4845 0.5910 0.7916; neighbours 1 W at 1.97 Å, 1 Pb at 2.72 Å
F ×1 at 0.2496 0.1805 0.6339; neighbours 1 W at 2.14 Å, 2 Pb at 2.42–2.56 Å
F ×1 at 0.1064 0.7729 0.3970; neighbours 1 W at 2.07 Å, 2 Pb at 2.59–2.77 Å
F ×1 at 0.5728 0.1613 0.0986; neighbours 1 W at 1.98 Å, 2 Pb at 2.50–2.94 Å
F ×1 at 0.8954 0.8343 0.9172; neighbours 1 W at 1.94 Å, 2 Pb at 2.76–2.97 Å
F ×1 at 0.7380 0.0755 0.8399; neighbours 1 W at 1.96 Å, 1 Pb at 2.49 Å
F ×1 at 0.7308 0.9206 0.1758; neighbours 1 W at 1.96 Å, 2 Pb at 2.76–2.79 Å
F ×1 at 0.0393 0.5417 0.3041; neighbours 3 Pb at 2.31–2.86 Å
F ×1 at 0.8720 0.4351 0.7144; neighbours 3 Pb at 2.28–2.53 Å
F ×1 at 0.6285 0.3069 0.4425; neighbours 2 Pb at 2.27–2.34 Å
F ×1 at 0.4066 0.7199 0.5415; neighbours 3 Pb at 2.27–2.95 Å
Volume 401.1 Å³ per formula unit, formation energy -5667 kJ/mol